## Relaxed crystal structure (computed, from a machine-learned potential, ±0.7 kcal/mol per atom)

ZnPb4Bi2Ti5O18
Space group P1 (No. 1), 30 atoms in the conventional cell
Cell: a = 5.454 Å, b = 5.836 Å, c = 13.973 Å, α = 83.21 °, β = 89.71 °, γ = 62.46 °
Ti ×1 at 0.3473 0.3119 0.0817; neighbours 6 O at 1.74–2.64 Å
Ti ×1 at 0.0106 0.9761 0.2448; neighbours 6 O at 1.73–2.63 Å
Ti ×1 at 0.6761 0.6417 0.4119; neighbours 6 O at 1.73–2.67 Å
Ti ×1 at 0.3387 0.3092 0.5758; neighbours 6 O at 1.74–2.66 Å
Ti ×1 at 0.6674 0.6503 0.9142; neighbours 6 O at 1.76–2.41 Å
Zn ×1 at 0.9936 0.0144 0.7464; neighbours 5 O at 1.93–2.14 Å
Bi ×1 at 0.6388 0.7173 0.6820; neighbours 7 O at 2.19–2.90 Å
Bi ×1 at 0.2565 0.3760 0.8351; neighbours 7 O at 2.15–2.84 Å
Pb ×1 at 0.9812 0.0200 0.9993; neighbours 8 O at 2.40–2.90 Å
Pb ×1 at 0.6573 0.6795 0.1708; neighbours 8 O at 2.42–2.88 Å
Pb ×1 at 0.3236 0.3438 0.3365; neighbours 8 O at 2.44–2.83 Å
Pb ×1 at 0.9931 0.0026 0.5070; neighbours 8 O at 2.37–2.88 Å
O ×1 at 0.2029 0.0839 0.1423; neighbours 2 Ti at 1.95–1.98 Å, 2 Pb at 2.49 Å
O ×1 at 0.2133 0.5737 0.1479; neighbours 2 Ti at 1.74–2.63 Å, 4 Pb at 2.75–2.90 Å
O ×1 at 0.7094 0.0741 0.1459; neighbours 2 Ti at 1.95–1.98 Å, 2 Pb at 2.43–2.49 Å
O ×1 at 0.8782 0.2396 0.3098; neighbours 2 Ti at 1.73–2.67 Å, 4 Pb at 2.79–2.87 Å
O ×1 at 0.8801 0.7393 0.3116; neighbours 2 Ti at 1.97 Å, 2 Pb at 2.44–2.46 Å
O ×1 at 0.3784 0.7446 0.3103; neighbours 2 Ti at 1.98 Å, 2 Pb at 2.42–2.48 Å
O ×1 at 0.5413 0.4092 0.4785; neighbours 2 Ti at 1.95–1.97 Å, 2 Pb at 2.47–2.50 Å
O ×1 at 0.5459 0.9031 0.4773; neighbours 2 Ti at 1.73–2.66 Å, 3 Pb at 2.80–2.83 Å, 1 Bi at 2.90 Å
O ×1 at 0.0402 0.4066 0.4780; neighbours 2 Ti at 1.96 Å, 2 Pb at 2.46–2.47 Å
O ×1 at 0.2269 0.0560 0.6385; neighbours 1 Ti at 1.96 Å, 1 Zn at 2.03 Å, 1 Bi at 2.22 Å, 1 Pb at 2.37 Å
O ×1 at 0.2107 0.5515 0.6512; neighbours 1 Ti at 1.74 Å, 2 Bi at 2.62–2.85 Å, 1 Pb at 2.88 Å
O ×1 at 0.6988 0.0650 0.6430; neighbours 1 Ti at 1.97 Å, 1 Zn at 2.06 Å, 1 Bi at 2.21 Å, 1 Pb at 2.43 Å
O ×1 at 0.8863 0.7492 0.8113; neighbours 1 Zn at 2.02 Å, 1 Ti at 2.06 Å, 2 Bi at 2.17–2.34 Å
O ×1 at 0.9121 0.2947 0.8219; neighbours 1 Zn at 1.93 Å, 2 Bi at 2.15–2.76 Å, 1 Ti at 2.41 Å, 1 Pb at 2.71 Å
O ×1 at 0.3978 0.7555 0.8105; neighbours 1 Ti at 1.90 Å, 1 Zn at 2.14 Å, 2 Bi at 2.19–2.65 Å
O ×1 at 0.5570 0.4213 0.9856; neighbours 2 Ti at 1.89–1.99 Å, 1 Pb at 2.40 Å, 1 Bi at 2.78 Å
O ×1 at 0.5389 0.9291 0.9743; neighbours 2 Ti at 1.76–2.64 Å, 3 Pb at 2.73–2.88 Å, 1 Bi at 2.84 Å
O ×1 at 0.0601 0.4355 0.9757; neighbours 2 Ti at 1.97–2.04 Å, 1 Bi at 2.22 Å, 1 Pb at 2.64 Å
Volume 391.0 Å³ per formula unit, formation energy -1586 kcal/mol

## Relaxed crystal structures

### PbBiVO5
Space group C2/m (No. 12), 32 atoms in the conventional cell
Cell: a = 13.291 Å, b = 5.504 Å, c = 7.021 Å, β = 113.03 °
V ×4 at 0.6630 0.5000 0.6559
Bi ×4 at 0.5099 0.0000 0.2529
Pb ×4 at 0.6600 0.5000 0.1253
O ×4 at 0.5000 0.2360 0.0000
O ×4 at 0.7013 0.0000 0.3007
O ×8 at 0.8601 0.2513 0.2184
O ×4 at 0.9142 0.0000 0.6028
Volume 118.2 Å³ per formula unit, formation energy -329 kcal/mol

### Pb2BiVO6
Space group P2_1/c (No. 14), 40 atoms in the conventional cell
Cell: a = 5.761 Å, b = 12.438 Å, c = 10.754 Å, β = 121.46 °
V ×4 at 0.3693 0.7759 0.5582
Bi ×4 at 0.7530 0.5896 0.5099
Pb ×4 at 0.5047 0.0885 0.6985
Pb ×4 at 0.9932 0.3830 0.7944
O ×4 at 0.3156 0.7850 0.8998
O ×4 at 0.3282 0.9110 0.5449
O ×4 at 0.1081 0.0155 0.1495
O ×4 at 0.4062 0.0130 0.8574
O ×4 at 0.3005 0.2552 0.3098
O ×4 at 0.1717 0.7169 0.6154
Volume 164.3 Å³ per formula unit, formation energy -381 kcal/mol

### Pb3BiV3O12
Space group Cc (No. 9), 76 atoms in the conventional cell
Cell: a = 10.709 Å, b = 15.150 Å, c = 9.263 Å, β = 125.29 °
V ×4 at 0.7503 0.6279 0.7463
V ×4 at 0.0606 0.8106 0.6290
V ×4 at 0.6896 0.9373 0.8746
Bi ×4 at 0.1645 0.6645 0.9974
Pb ×4 at 0.9215 0.5782 0.4984
Pb ×4 at 0.9045 0.7496 0.1563
Pb ×4 at 0.0032 0.9997 0.3473
O ×4 at 0.5166 0.6784 0.9212
O ×4 at 0.3555 0.5790 0.5744
O ×4 at 0.5207 0.7935 0.1690
O ×4 at 0.6177 0.9568 0.3536
O ×4 at 0.2433 0.9032 0.0655
O ×4 at 0.6877 0.5418 0.8057
O ×4 at 0.4368 0.8470 0.4268
O ×4 at 0.6396 0.7203 0.6928
O ×4 at 0.2226 0.5763 0.2128
O ×4 at 0.4527 0.6144 0.1525
O ×4 at 0.0595 0.6353 0.3506
O ×4 at 0.7530 0.6727 0.2757
Volume 306.7 Å³ per formula unit, formation energy -843 kcal/mol

### Pb5Bi17V5O43
Space group P1 (No. 1), 70 atoms in the conventional cell
Cell: a = 11.494 Å, b = 11.495 Å, c = 11.511 Å, α = 91.65 °, β = 118.89 °, γ = 118.10 °
V: neighbours 4 O at 1.67–1.77 Å
Bi: neighbours 5 to 6 O at 2.07–2.90 Å
Pb: neighbours 6 to 8 O at 2.29–3.05 Å
O: neighbours 0 to 1 V at 1.67–1.77 Å, 1 to 4 Bi at 2.07–2.90 Å, 0 to 3 Pb at 2.29–3.05 Å
Volume 1108.1 Å³ per formula unit, formation energy -2478 kcal/mol

### PdBi2O4
Space group I4cm (No. 108), 28 atoms in the conventional cell
Cell: a = 8.999 Å, c = 5.561 Å
Bi ×8 at 0.6713 0.1713 0.0283
Pd ×4 at 0.0000 0.0000 0.3245
O ×16 at 0.3844 0.3102 0.8373
Volume 112.6 Å³ per formula unit, formation energy -153 kcal/mol
Same arrangement of atoms: CuBi2O4

### PdBi2O4
Space group P4/ncc (No. 130), 28 atoms in the conventional cell, origin choice 2
Cell: a = 8.634 Å, c = 5.848 Å
Bi ×8 at 0.5798 0.4202 0.7500
Pd ×4 at 0.2500 0.2500 0.5810
O ×16 at 0.4545 0.1385 0.5891
Volume 109.0 Å³ per formula unit, formation energy -168 kcal/mol
Same arrangement of atoms: CuBi2O4